## Relaxed crystal structures (computed, ±0.05 eV per atom)

### Hf3Ni4Ge4
Space group Immm (No. 71), 22 atoms in the conventional cell
Cell: a = 3.883 Å, b = 6.467 Å, c = 12.828 Å
Hf ×4 at 0.5000 0.0000 0.1278; neighbours 8 Ge at 2.81–3.42 Å, 6 Ni at 2.82 Å, 5 Hf at 3.28–3.88 Å
Hf ×2 at 0.0000 0.0000 0.5000; neighbours 6 Ge at 2.74 Å, 8 Ni at 3.25 Å, 6 Hf at 3.63–3.88 Å
Ni ×8 at 0.5000 0.8005 0.3235; neighbours 4 Ge at 2.36–2.40 Å, 3 Ni at 2.58–2.78 Å, 5 Hf at 2.82–3.25 Å
Ge ×4 at 0.5000 0.5000 0.2138; neighbours 6 Ni at 2.38–2.40 Å, 5 Hf at 2.74–3.42 Å
Ge ×4 at 0.5000 0.6995 0.5000; neighbours 2 Ni at 2.36 Å, 1 Ge at 2.58 Å, 6 Hf at 2.75–2.85 Å
Volume 161.1 Å³ per formula unit, formation energy -8.40 eV per formula unit

### Mg2SnSbO6
Space group P1 (No. 1), 20 atoms in the conventional cell
Cell: a = 5.266 Å, b = 5.443 Å, c = 7.646 Å, α = 87.55 °, β = 89.40 °, γ = 89.84 °
Mg ×1 at 0.5023 0.4721 0.7123; neighbours 6 O at 2.01–2.20 Å
Mg ×1 at 0.4946 0.5249 0.2131; neighbours 6 O at 2.01–2.21 Å
Mg ×1 at 0.0036 0.9711 0.7080; neighbours 6 O at 2.02–2.27 Å
Mg ×1 at 0.0022 0.0143 0.2190; neighbours 6 O at 2.01–2.33 Å
Sn ×1 at 0.5087 0.0394 0.4924; neighbours 6 O at 1.97–2.22 Å
Sn ×1 at 0.5030 0.9729 0.9912; neighbours 6 O at 2.00–2.20 Å
Sb ×1 at 0.9905 0.5281 0.4779; neighbours 6 O at 2.01–2.42 Å
Sb ×1 at 0.9971 0.4592 0.9928; neighbours 6 O at 1.96–2.04 Å
O ×1 at 0.3839 0.3979 0.4519; neighbours 2 Mg at 2.01–2.15 Å, 1 Sn at 2.07 Å, 1 Sb at 2.20 Å
O ×1 at 0.1908 0.7382 0.0945; neighbours 1 Sb at 2.02 Å, 2 Mg at 2.06–2.16 Å, 1 Sn at 2.20 Å
O ×1 at 0.6554 0.6166 0.9508; neighbours 1 Sb at 2.01 Å, 1 Sn at 2.13 Å, 2 Mg at 2.18–2.21 Å
O ×1 at 0.7979 0.2520 0.6002; neighbours 1 Sb at 2.01 Å, 2 Mg at 2.02–2.15 Å, 1 Sn at 2.11 Å
O ×1 at 0.1541 0.9430 0.4554; neighbours 1 Sn at 1.97 Å, 2 Mg at 2.01–2.09 Å, 1 Sb at 2.42 Å
O ×1 at 0.8597 0.1206 0.9383; neighbours 1 Sb at 2.04 Å, 1 Sn at 2.07 Å, 2 Mg at 2.10–2.33 Å
O ×1 at 0.8429 0.3643 0.2220; neighbours 2 Sb at 1.97–2.33 Å, 2 Mg at 2.03–2.08 Å
O ×1 at 0.2901 0.2538 0.0928; neighbours 1 Sb at 2.04 Å, 1 Sn at 2.07 Å, 2 Mg at 2.08–2.19 Å
O ×1 at 0.3632 0.0941 0.7616; neighbours 2 Sn at 2.00–2.22 Å, 2 Mg at 2.06–2.20 Å
O ×1 at 0.6973 0.7644 0.6127; neighbours 1 Sn at 1.99 Å, 2 Mg at 2.01–2.12 Å, 1 Sb at 2.27 Å
O ×1 at 0.1325 0.5779 0.7649; neighbours 2 Sb at 1.96–2.35 Å, 2 Mg at 2.07–2.27 Å
O ×1 at 0.6301 0.8953 0.2481; neighbours 2 Mg at 2.07–2.17 Å, 2 Sn at 2.11–2.15 Å
Volume 109.5 Å³ per formula unit, formation energy -22.24 eV per formula unit